# MgMo2W2Te2Se4S2 polymorphs (calculated, from a machine-learned potential, ±7 meV/atom)

A) R3m, 271.6 Å³ per formula unit, energy above the lowest 18 meV/atom
   Mg: 1 Se at 2.92 Å, 1 Te at 3.08 Å
   Te: 3 Mo at 2.68 Å, 0 to 1 Mg at 3.08 Å, 6 Te at 3.30 Å
   Mo: 0 to 6 Te at 2.68 Å, 0 to 6 Mo at 3.30 Å, 0 to 6 S at 2.43 Å
   W: 6 Se at 2.53 Å
   Se: 3 W at 2.53 Å, 0 to 1 Mg at 2.92 Å
   S: 3 Mo at 2.43 Å
B) P1, 358.3 Å³ per formula unit, energy above the lowest 29 meV/atom
   Mg: 1 S at 2.65 Å, 1 Se at 2.90 Å
   Te: 3 Mo at 2.68 Å, 6 Te at 3.31 Å
   Mo: 0 to 6 Te at 2.68 Å, 0 to 6 Mo at 3.31 Å, 0 to 6 S at 2.43 Å
   W: 6 Se at 2.53 Å
   Se: 3 W at 2.53 Å, 0 to 1 Mg at 2.90 Å
   S: 3 Mo at 2.43 Å, 0 to 1 Mg at 2.65 Å
C) P1, 363.6 Å³ per formula unit, energy above the lowest 43 meV/atom
   Mg: 1 S at 2.73 Å, 1 Te at 3.14 Å
   Te: 3 W at 2.69 Å, 6 Te at 3.30 Å, 0 to 1 Mg at 3.14 Å
   Mo: 6 Se at 2.52 Å
   W: 0 to 6 S at 2.43 Å, 0 to 6 Te at 2.69 Å, 0 to 6 W at 3.30 Å
   Se: 3 Mo at 2.52 Å
   S: 3 W at 2.43 Å, 0 to 1 Mg at 2.73 Å
D) Cm, 271.1 Å³ per formula unit, energy above the lowest 23 meV/atom
   Mg: 1 Se at 2.83 Å, 1 Te at 3.12 Å
   Te: 3 W at 2.68 Å, 0 to 1 Mg at 3.12 Å, 6 Te at 3.30 Å
   Mo: 6 Se at 2.52 Å
   W: 0 to 6 S at 2.44 Å, 0 to 6 Te at 2.68 Å, 0 to 6 W at 3.30 Å
   Se: 3 Mo at 2.52 Å, 0 to 1 Mg at 2.83 Å
   S: 3 W at 2.44 Å
E) R3m, 270.8 Å³ per formula unit, energy above the lowest 0 meV/atom
   Mg: 1 S at 2.73 Å, 1 Te at 3.10 Å
   Te: 3 Mo at 2.68 Å, 0 to 1 Mg at 3.10 Å, 6 Te at 3.30 Å
   Mo: 0 to 6 Te at 2.68 Å, 0 to 6 Mo at 3.30 Å, 0 to 6 Se at 2.52 Å
   W: 0 to 6 Se at 2.53 Å, 0 to 6 S at 2.43 Å
   Se: 0 to 3 Mo at 2.52 Å, 0 to 3 W at 2.53 Å
   S: 3 W at 2.43 Å, 0 to 1 Mg at 2.73 Å
F) Cm, 271.4 Å³ per formula unit, energy above the lowest 4 meV/atom
   Mg: 1 Se at 2.92 Å, 1 Te at 3.08 Å
   Te: 3 Mo at 2.68 Å, 0 to 1 Mg at 3.08 Å, 6 Te at 3.29 Å
   Mo: 0 to 6 Te at 2.68 Å, 0 to 6 Mo at 3.29 Å, 0 to 6 Se at 2.52 Å
   W: 0 to 6 S at 2.44 Å, 0 to 6 Se at 2.53 Å
   Se: 0 to 3 Mo at 2.52 Å, 0 to 3 W at 2.53 Å, 0 to 1 Mg at 2.92 Å
   S: 3 W at 2.44 Å
G) P1, 362.4 Å³ per formula unit, energy above the lowest 29 meV/atom
   Mg: 1 S at 2.65 Å, 1 Se at 2.90 Å
   Te: 3 Mo at 2.68 Å, 6 Te at 3.30 Å
   Mo: 0 to 6 Te at 2.68 Å, 0 to 6 Mo at 3.30 Å, 0 to 6 S at 2.43 Å
   W: 6 Se at 2.53 Å
   Se: 3 W at 2.53 Å, 0 to 1 Mg at 2.90 Å
   S: 3 Mo at 2.43 Å, 0 to 1 Mg at 2.65 Å
H) Cm, 271.8 Å³ per formula unit, energy above the lowest 18 meV/atom
   Mg: 1 Se at 2.91 Å, 1 Te at 3.08 Å
   Te: 3 Mo at 2.68 Å, 0 to 1 Mg at 3.08 Å, 6 Te at 3.29 Å
   Mo: 0 to 6 Te at 2.68 Å, 0 to 6 Mo at 3.29 Å, 0 to 6 S at 2.43 Å
   W: 6 Se at 2.53 Å
   Se: 3 W at 2.53 Å, 0 to 1 Mg at 2.91 Å
   S: 3 Mo at 2.43 Å


# MgMo2W2Te4S4 polymorphs (±8 kJ/mol)

A) P-3m1, 349.3 Å³ per formula unit, energy above the lowest 40.9 kJ/mol; a = 3.390 Å, c = 35.096 Å
   Mg: 6 S at 2.55 Å
   Te: 3 W at 2.70 Å
   Mo: 6 S at 2.43–2.58 Å
   W: 6 Te at 2.70 Å, 6 W at 3.39 Å
   S: 0 to 3 Mg at 2.55 Å, 3 Mo at 2.43–2.58 Å

B) R3m, 278.2 Å³ per formula unit, energy above the lowest 0.0 kJ/mol; a = 3.316 Å, c = 87.664 Å
   Mg: 2 Te at 3.10–3.14 Å, 6 Mg at 3.32 Å
   Te: 0 to 3 W at 2.68 Å, 0 to 1 Mg at 3.10–3.14 Å, 0 to 3 Mo at 2.68 Å
   Mo: 0 to 6 Te at 2.68 Å, 0 to 6 Mo at 3.32 Å, 0 to 6 S at 2.44 Å
   W: 0 to 6 S at 2.44 Å, 0 to 6 Te at 2.68 Å, 0 to 6 W at 3.32 Å
   S: 0 to 3 W at 2.44 Å, 0 to 3 Mo at 2.44 Å

C) Cm, 376.2 Å³ per formula unit, energy above the lowest 4.8 kJ/mol; a = 5.779 Å, b = 3.337 Å, c = 39.057 Å, β = 92.8 °
   Mg: 2 S at 2.65–2.73 Å
   Te: 0 to 3 W at 2.69 Å, 0 to 3 Mo at 2.68 Å
   Mo: 0 to 6 Te at 2.68 Å, 0 to 6 Mo at 3.34 Å, 0 to 6 S at 2.44 Å
   W: 0 to 6 S at 2.44 Å, 0 to 6 Te at 2.69 Å, 0 to 6 W at 3.34 Å
   S: 0 to 3 Mo at 2.44 Å, 0 to 1 Mg at 2.65–2.73 Å, 0 to 3 W at 2.44 Å


# MgMo2WTe2S4 polymorphs (±7 meV/atom)

a) Cm, 296.4 Å³ per formula unit, energy above the lowest 14 meV/atom; a = 5.670 Å, b = 3.274 Å, c = 32.016 Å, β = 94.2 °
   Mg: 2 S at 2.66–2.74 Å
   Te: 3 Mo at 2.67 Å, 6 Te at 3.27 Å
   Mo: 0 to 6 Te at 2.67 Å, 0 to 6 Mo at 3.27 Å, 0 to 6 S at 2.42 Å
   W: 6 S at 2.43 Å
   S: 0 to 3 Mo at 2.42 Å, 0 to 1 Mg at 2.66–2.74 Å, 0 to 3 W at 2.43 Å
b) P1, 297.0 Å³ per formula unit, energy above the lowest 14 meV/atom; a = 3.274 Å, b = 3.274 Å, c = 32.035 Å, α = 87.9 °, β = 87.2 °, γ = 60.0 °
   Mg: 2 S at 2.66–2.74 Å
   Te: 3 Mo at 2.67 Å, 6 Te at 3.27 Å
   Mo: 0 to 6 Te at 2.67 Å, 0 to 6 Mo at 3.27 Å, 0 to 6 S at 2.42 Å
   W: 6 S at 2.43 Å
   S: 0 to 3 Mo at 2.42 Å, 0 to 1 Mg at 2.66–2.74 Å, 0 to 3 W at 2.43 Å
c) P3m1, 202.8 Å³ per formula unit, energy above the lowest 0 meV/atom; a = 3.263 Å, c = 21.999 Å
   Mg: 1 S at 2.75 Å, 1 Te at 3.11 Å
   Te: 3 Mo at 2.67 Å, 0 to 1 Mg at 3.11 Å, 6 Te at 3.26 Å
   Mo: 0 to 6 Te at 2.67 Å, 0 to 6 Mo at 3.26 Å, 0 to 6 S at 2.42 Å
   W: 6 S at 2.42 Å
   S: 0 to 3 Mo at 2.42 Å, 0 to 3 W at 2.42 Å, 0 to 1 Mg at 2.75 Å
d) P1, 299.1 Å³ per formula unit, energy above the lowest 14 meV/atom; a = 3.274 Å, b = 3.274 Å, c = 32.255 Å, α = 87.8 °, β = 87.8 °, γ = 60.0 °
   Mg: 2 S at 2.66–2.74 Å
   Te: 3 Mo at 2.67 Å, 6 Te at 3.27 Å
   Mo: 0 to 6 Te at 2.67 Å, 0 to 6 Mo at 3.27 Å, 0 to 6 S at 2.42 Å
   W: 6 S at 2.43 Å
   S: 0 to 3 Mo at 2.42 Å, 0 to 1 Mg at 2.66–2.74 Å, 0 to 3 W at 2.43 Å


# MgMo2WTe4S2 polymorphs (±1.5 kcal/mol)

1) P1, 337.7 Å³ per formula unit, relative energy 4.4 kcal/mol; a = 3.378 Å, b = 3.379 Å, c = 34.200 Å, α = 87.6 °, β = 87.8 °, γ = 60.0 °
   Mg: 1 S at 2.70 Å, 1 Te at 3.10 Å
   Te: 3 Mo at 2.69 Å, 0 to 1 Mg at 3.10 Å
   Mo: 6 Te at 2.69 Å, 6 Mo at 3.38 Å
   W: 6 S at 2.45 Å
   S: 3 W at 2.45 Å, 0 to 1 Mg at 2.70 Å
2) P1, 330.9 Å³ per formula unit, relative energy 11.2 kcal/mol; a = 3.394 Å, b = 3.394 Å, c = 33.197 Å, α = 88.2 °, β = 87.6 °, γ = 60.0 °
   Mg: 1 S at 2.63 Å, 1 Te at 3.10 Å
   Te: 0 to 3 Mo at 2.69 Å, 0 to 3 W at 2.70 Å, 0 to 1 Mg at 3.10 Å
   Mo: 0 to 6 Te at 2.69 Å, 0 to 6 Mo at 3.39 Å, 0 to 6 S at 2.45 Å
   W: 6 Te at 2.70 Å, 6 W at 3.39 Å
   S: 3 Mo at 2.45 Å, 0 to 1 Mg at 2.63 Å
3) Cm, 336.6 Å³ per formula unit, relative energy 12.1 kcal/mol; a = 5.879 Å, b = 3.394 Å, c = 33.772 Å, β = 92.4 °
   Mg: 1 S at 2.62 Å, 1 Te at 3.14 Å
   Te: 0 to 3 Mo at 2.69 Å, 0 to 3 W at 2.70 Å, 0 to 1 Mg at 3.14 Å
   Mo: 0 to 6 Te at 2.69 Å, 0 to 6 Mo at 3.39 Å, 0 to 6 S at 2.45 Å
   W: 6 Te at 2.70 Å, 6 W at 3.39 Å
   S: 3 Mo at 2.45 Å, 0 to 1 Mg at 2.62 Å
4) P-6m2, 226.1 Å³ per formula unit, relative energy 0.0 kcal/mol; a = 3.367 Å, c = 23.032 Å
   Mg: 2 Te at 3.09 Å, 6 Mg at 3.37 Å
   Te: 3 Mo at 2.69 Å, 0 to 1 Mg at 3.09 Å
   Mo: 6 Te at 2.69 Å, 6 Mo at 3.37 Å
   W: 6 S at 2.45 Å
   S: 3 W at 2.45 Å
5) Pm, 226.4 Å³ per formula unit, relative energy 0.0 kcal/mol; a = 3.368 Å, b = 23.045 Å, c = 3.368 Å, β = 120.0 °
   Mg: 2 Te at 3.10 Å, 6 Mg at 3.37 Å
   Te: 3 Mo at 2.69 Å, 0 to 1 Mg at 3.10 Å
   Mo: 6 Te at 2.69 Å, 6 Mo at 3.37 Å
   W: 6 S at 2.45 Å
   S: 3 W at 2.45 Å
6) P1, 330.7 Å³ per formula unit, relative energy 4.4 kcal/mol; a = 3.378 Å, b = 3.379 Å, c = 33.483 Å, α = 87.7 °, β = 87.8 °, γ = 60.0 °
   Mg: 1 S at 2.70 Å, 1 Te at 3.10 Å
   Te: 3 Mo at 2.69 Å, 0 to 1 Mg at 3.10 Å
   Mo: 6 Te at 2.69 Å, 6 Mo at 3.38 Å
   W: 6 S at 2.45 Å
   S: 3 W at 2.45 Å, 0 to 1 Mg at 2.70 Å